Crystal structures (computed, machine-learned potential, ±1.2 kcal/mol per atom)

RbMg3
Space group P6_3/mmc (No. 194), 8 atoms in the conventional cell
Cell: a = 8.272 Å, c = 5.105 Å
Rb ×2; neighbours 12 Mg at 3.91–4.18 Å, 8 Rb at 5.10–5.42 Å
Mg ×6; neighbours 6 Mg at 3.13–3.15 Å, 4 Rb at 3.91–4.18 Å
Volume 151.2 Å³ per formula unit, formation energy 23 kcal/mol

C61O2
Space group P2_1/c (No. 14), 126 atoms in the conventional cell
Cell: a = 9.687 Å, b = 9.697 Å, c = 17.451 Å, β = 122.95 °
C ×4; neighbours 3 C at 1.39–1.45 Å
C ×4; neighbours 3 C at 1.39–1.45 Å
C ×4; neighbours 3 C at 1.39–1.45 Å
C ×4; neighbours 3 C at 1.39–1.45 Å
C ×4; neighbours 3 C at 1.39–1.45 Å
C ×4; neighbours 3 C at 1.39–1.45 Å
C ×4; neighbours 3 C at 1.39–1.45 Å
C ×4; neighbours 3 C at 1.39–1.45 Å
C ×4; neighbours 3 C at 1.39–1.45 Å
C ×4; neighbours 3 C at 1.39–1.45 Å
C ×4; neighbours 3 C at 1.39–1.45 Å
C ×4; neighbours 3 C at 1.39–1.45 Å
C ×4; neighbours 3 C at 1.39–1.45 Å
C ×4; neighbours 3 C at 1.39–1.45 Å
C ×4; neighbours 3 C at 1.39–1.45 Å
C ×4; neighbours 3 C at 1.39–1.45 Å
C ×4; neighbours 3 C at 1.39–1.45 Å
C ×4; neighbours 3 C at 1.39–1.45 Å
C ×4; neighbours 3 C at 1.39–1.45 Å
C ×4; neighbours 3 C at 1.39–1.45 Å
C ×4; neighbours 3 C at 1.39–1.45 Å
C ×4; neighbours 3 C at 1.39–1.45 Å
C ×4; neighbours 3 C at 1.39–1.45 Å
C ×4; neighbours 3 C at 1.39–1.45 Å
C ×4; neighbours 3 C at 1.39–1.45 Å
C ×4; neighbours 3 C at 1.39–1.45 Å
C ×4; neighbours 3 C at 1.39–1.45 Å
C ×4; neighbours 3 C at 1.39–1.45 Å
C ×4; neighbours 3 C at 1.39–1.45 Å
C ×4; neighbours 3 C at 1.39–1.45 Å
C ×2; neighbours 2 O at 1.16 Å
O ×4; neighbours 1 C at 1.16 Å
Volume 687.8 Å³ per formula unit, formation energy 474 kcal/mol

Na8In2Si5Ge2SO24
Space group P1 (No. 1), 126 atoms in the conventional cell
Cell: a = 8.839 Å, b = 8.883 Å, c = 21.537 Å, α = 90.33 °, β = 90.68 °, γ = 119.80 °
Na: neighbours 6 to 8 O at 2.23–3.05 Å
In: neighbours 6 O at 2.01–2.52 Å
Si: neighbours 4 O at 1.58–1.66 Å
Ge: neighbours 5 to 6 O at 1.77–2.22 Å
S: neighbours 4 O at 1.45–1.48 Å
O: neighbours 0 to 1 Si at 1.58–1.66 Å, 0 to 1 In at 2.01–2.52 Å, 1 to 4 Na at 2.23–3.05 Å, 0 to 1 Ge at 1.77–2.22 Å, 0 to 1 S at 1.45–1.48 Å
Volume 489.0 Å³ per formula unit, formation energy -2338 kcal/mol

LiFeP3O9
Space group Pbcm (No. 57), 56 atoms in the conventional cell
Cell: a = 5.088 Å, b = 11.937 Å, c = 13.172 Å
Li ×4; neighbours 4 O at 1.99–2.27 Å
Fe ×4; neighbours 6 O at 2.03–2.21 Å
P ×4; neighbours 4 O at 1.48–1.59 Å
P ×8; neighbours 4 O at 1.49–1.59 Å
O ×8; neighbours 1 P at 1.48 Å, 1 Fe at 2.03 Å
O ×8; neighbours 1 P at 1.49 Å, 1 Li at 1.99 Å, 1 Fe at 2.21 Å
O ×8; neighbours 1 P at 1.49 Å, 1 Fe at 2.16 Å, 1 Li at 2.27 Å
O ×4; neighbours 2 P at 1.59 Å
O ×8; neighbours 2 P at 1.57–1.59 Å
Volume 200.0 Å³ per formula unit, formation energy -762 kcal/mol

Rb2NaAsBr6
Space group Fm-3m (No. 225), 40 atoms in the conventional cell
Cell: a = 10.844 Å
Rb ×8; neighbours 12 Br at 3.84 Å
Na ×4; neighbours 6 Br at 2.81 Å
As ×4; neighbours 6 Br at 2.61 Å
Br ×24; neighbours 1 As at 2.61 Å, 1 Na at 2.81 Å, 4 Rb at 3.84 Å
Volume 318.8 Å³ per formula unit, formation energy -307 kcal/mol

BaBe2Si2O7
Space group Pmn2_1 (No. 31), 24 atoms in the conventional cell
Cell: a = 11.584 Å, b = 4.891 Å, c = 4.646 Å
Ba ×2; neighbours 15 O at 2.75–3.51 Å
Be ×4; neighbours 4 O at 1.59–1.67 Å
Si ×4; neighbours 4 O at 1.61–1.65 Å
O ×2; neighbours 2 Si at 1.65 Å, 3 Ba at 2.82–3.43 Å
O ×4; neighbours 1 Be at 1.59 Å, 1 Si at 1.61 Å, 2 Ba at 2.85–3.06 Å
O ×4; neighbours 1 Si at 1.61 Å, 1 Be at 1.61 Å, 2 Ba at 2.75–3.09 Å
O ×4; neighbours 1 Si at 1.63 Å, 2 Be at 1.67 Å, 2 Ba at 3.28–3.51 Å
Volume 131.6 Å³ per formula unit, formation energy -918 kcal/mol

TbHoFe4
Space group F-43m (No. 216), 24 atoms in the conventional cell
Cell: a = 7.289 Å
Tb ×4; neighbours 12 Fe at 3.02 Å, 4 Ho at 3.16 Å
Ho ×4; neighbours 12 Fe at 3.02 Å, 4 Tb at 3.16 Å
Fe ×16; neighbours 6 Fe at 2.58 Å, 3 Ho at 3.02 Å, 3 Tb at 3.02 Å
Volume 96.8 Å³ per formula unit, formation energy -10 kcal/mol

GdCu4Al8
Space group I4/mmm (No. 139), 26 atoms in the conventional cell
Cell: a = 8.768 Å, c = 5.130 Å
Gd ×2; neighbours 12 Al at 3.05–3.21 Å, 8 Cu at 3.35 Å
Al ×8; neighbours 4 Cu at 2.55 Å, 6 Al at 2.72–2.80 Å, 2 Gd at 3.21 Å
Al ×8; neighbours 5 Al at 2.67–2.80 Å, 4 Cu at 2.68 Å, 1 Gd at 3.05 Å
Cu ×8; neighbours 8 Al at 2.55–2.68 Å, 2 Cu at 2.57 Å, 2 Gd at 3.35 Å
Volume 197.2 Å³ per formula unit, formation energy -96 kcal/mol